## Crystal structures (computed, ±0.05 eV/atom)

AgVO3
Space group C2/c (No. 15), 40 atoms in the conventional cell
Cell: a = 10.392 Å, b = 9.836 Å, c = 5.508 Å, β = 99.96 °
V ×8 at 0.8013 0.9138 0.2158
Ag ×4 at 0.5000 0.7155 0.2500
Ag ×4 at 0.5000 0.9124 0.7500
O ×8 at 0.6350 0.2710 0.1651
O ×8 at 0.1454 0.0520 0.0734
O ×8 at 0.6392 0.9037 0.1699
Volume 69.3 Å³ per formula unit, formation energy -1.730 eV/atom

---

Tb3Os4Al12
Space group P6_3/mmc (No. 194), 38 atoms in the conventional cell
Cell: a = 8.780 Å, c = 9.509 Å
Tb ×6 at 0.3853 0.1927 0.7500
Al ×4 at 0.6667 0.3333 0.5166
Al ×12 at 0.3265 0.1632 0.0745
Al ×6 at 0.1226 0.5613 0.7500
Al ×2 at 0.0000 0.0000 0.7500
Os ×6 at 0.0000 0.5000 0.5000
Os ×2 at 0.0000 0.0000 0.5000
Volume 317.4 Å³ per formula unit, formation energy -0.607 eV/atom

---

Na5Ti2Ta2Si5PO24
Space group P1 (No. 1), 117 atoms in the conventional cell
Cell: a = 8.815 Å, b = 8.815 Å, c = 21.809 Å, α = 90.22 °, β = 90.07 °, γ = 119.98 °
Na: neighbours 6 to 8 O at 2.27–3.04 Å
Ta: neighbours 6 O at 1.88–2.07 Å
Ti: neighbours 6 O at 1.83–2.13 Å
Si: neighbours 4 O at 1.59–1.65 Å
P: neighbours 4 O at 1.50–1.56 Å
O: neighbours 0 to 1 Si at 1.59–1.65 Å, 0 to 1 Ti at 1.83–2.13 Å, 0 to 3 Na at 2.27–3.04 Å, 0 to 1 Ta at 1.88–2.07 Å, 0 to 1 P at 1.50–1.56 Å
Volume 489.3 Å³ per formula unit, formation energy -2.948 eV/atom